Relaxed crystal structures (calculated, from a machine-learned potential, ±3 kJ/mol per atom)

### Sr4Se3S
Space group R-3m (No. 166), 24 atoms in the conventional cell
Cell: a = 4.356 Å, c = 42.700 Å
Sr ×6 at 0.3333 0.6667 0.7910
Sr ×6 at 0.6667 0.3333 0.9603
Se ×6 at 0.0000 0.0000 0.7486
Se ×3 at 0.6667 0.3333 0.8333
S ×3 at 0.3333 0.6667 0.6667
Volume 233.9 Å³ per formula unit, formation energy −1855 kJ/mol
Same arrangement of atoms: Sn3BiTe4, Hf4CN3, Mg3ZnO4, AlNb3N4

### TaSeS
Space group P3m1 (No. 156), 3 atoms in the conventional cell
Cell: a = 3.405 Å, c = 6.035 Å
Ta ×1 at 0.0000 0.0000 0.0104
Se ×1 at 0.6667 0.3333 0.7322
S ×1 at 0.3333 0.6667 0.2574
Volume 60.6 Å³ per formula unit, formation energy −299 kJ/mol
Same arrangement of atoms: KPbN

### Ta10SeS3
Space group P4mm (No. 99), 14 atoms in the conventional cell
Cell: a = 3.316 Å, c = 21.919 Å
Ta ×1 at 0.5000 0.5000 0.3516
Ta ×1 at 0.0000 0.0000 0.8434
Ta ×1 at 0.0000 0.0000 0.1449
Ta ×1 at 0.5000 0.5000 0.6552
Ta ×1 at 0.5000 0.5000 0.0685
Ta ×1 at 0.0000 0.0000 0.5764
Ta ×1 at 0.0000 0.0000 0.4304
Ta ×1 at 0.5000 0.5000 0.9222
Ta ×1 at 0.0000 0.0000 0.9954
Ta ×1 at 0.5000 0.5000 0.5034
Se ×1 at 0.5000 0.5000 0.2009
S ×1 at 0.0000 0.0000 0.6988
S ×1 at 0.0000 0.0000 0.3092
S ×1 at 0.5000 0.5000 0.7998
Volume 241.0 Å³ per formula unit, formation energy −782 kJ/mol

### Tl3TaSe2S2
Space group Fmm2 (No. 42), 32 atoms in the conventional cell
Cell: a = 10.541 Å, b = 11.244 Å, c = 7.735 Å
Ta ×4 at 0.0000 0.5000 0.5099
Tl ×8 at 0.7500 0.7500 0.4654
Tl ×4 at 0.0000 0.0000 0.5171
Se ×8 at 0.0000 0.6779 0.6841
S ×8 at 0.6730 0.5000 0.8370
Volume 229.2 Å³ per formula unit, formation energy −495 kJ/mol

### W2TeSe2S
Space group P3m1 (No. 156), 12 atoms in the conventional cell
Cell: a = 3.300 Å, c = 35.416 Å
Te ×1 at 0.0000 0.0000 0.4118
Te ×1 at 0.0000 0.0000 0.5187
W ×1 at 0.6667 0.3333 0.1013
W ×1 at 0.6667 0.3333 0.4652
W ×1 at 0.0000 0.0000 0.2783
W ×1 at 0.0000 0.0000 0.6581
Se ×1 at 0.6667 0.3333 0.7050
Se ×1 at 0.0000 0.0000 0.0543
Se ×1 at 0.0000 0.0000 0.1482
Se ×1 at 0.6667 0.3333 0.6111
S ×1 at 0.6667 0.3333 0.3213
S ×1 at 0.6667 0.3333 0.2354
Volume 167.0 Å³ per formula unit, formation energy −296 kJ/mol

### W3Te2Se2S2
Space group P3m1 (No. 156), 9 atoms in the conventional cell
Cell: a = 3.305 Å, c = 29.540 Å
Te ×1 at 0.0000 0.0000 0.4088
Te ×1 at 0.0000 0.0000 0.2808
W ×1 at 0.0000 0.0000 0.1201
W ×1 at 0.0000 0.0000 0.5761
W ×1 at 0.3333 0.6667 0.3448
Se ×1 at 0.3333 0.6667 0.5197
Se ×1 at 0.3333 0.6667 0.6323
S ×1 at 0.3333 0.6667 0.0687
S ×1 at 0.3333 0.6667 0.1716
Volume 279.4 Å³ per formula unit, formation energy −409 kJ/mol

### W2TeSe2S
Space group P3m1 (No. 156), 12 atoms in the conventional cell
Cell: a = 3.299 Å, c = 35.857 Å
Te ×1 at 0.3333 0.6667 0.3339
Te ×1 at 0.3333 0.6667 0.2283
W ×1 at 0.3333 0.6667 0.0965
W ×1 at 0.3333 0.6667 0.4722
W ×1 at 0.6667 0.3333 0.2811
W ×1 at 0.6667 0.3333 0.6531
Se ×1 at 0.3333 0.6667 0.6994
Se ×1 at 0.6667 0.3333 0.4258
Se ×1 at 0.6667 0.3333 0.5186
Se ×1 at 0.3333 0.6667 0.6066
S ×1 at 0.6667 0.3333 0.0541
S ×1 at 0.6667 0.3333 0.1390
Volume 169.0 Å³ per formula unit, formation energy −296 kJ/mol
Same arrangement of atoms: Mo2TeSe2S

### W2TeSeS2
Space group P3m1 (No. 156), 12 atoms in the conventional cell
Cell: a = 3.265 Å, c = 34.120 Å
Te ×1 at 0.3333 0.6667 0.7129
Te ×1 at 0.3333 0.6667 0.6012
W ×1 at 0.3333 0.6667 0.0997
W ×1 at 0.3333 0.6667 0.4621
W ×1 at 0.6667 0.3333 0.2840
W ×1 at 0.6667 0.3333 0.6571
Se ×1 at 0.6667 0.3333 0.0506
Se ×1 at 0.6667 0.3333 0.1488
S ×1 at 0.3333 0.6667 0.3289
S ×1 at 0.6667 0.3333 0.4172
S ×1 at 0.6667 0.3333 0.5070
S ×1 at 0.3333 0.6667 0.2391
Volume 157.5 Å³ per formula unit, formation energy −325 kJ/mol

Relaxed crystal structure

W2Te2SeS
Space group P3m1 (No. 156), 12 atoms in the conventional cell
Cell: a = 3.355 Å, c = 35.784 Å
Te ×1 at 0.6667 0.3333 0.7132
Te ×1 at 0.0000 0.0000 0.4088
Te ×1 at 0.0000 0.0000 0.5134
Te ×1 at 0.6667 0.3333 0.6087
W ×1 at 0.6667 0.3333 0.1035
W ×1 at 0.6667 0.3333 0.4611
W ×1 at 0.0000 0.0000 0.2773
W ×1 at 0.0000 0.0000 0.6610
Se ×1 at 0.0000 0.0000 0.0576
Se ×1 at 0.0000 0.0000 0.1495
S ×1 at 0.6667 0.3333 0.3194
S ×1 at 0.6667 0.3333 0.2353
Volume 174.4 Å³ per formula unit, formation energy -212 kJ/mol